Relaxed crystal structures (calculated, ±0.05 eV/atom)

Li3V2H2P4O16
Space group P1 (No. 1), 81 atoms in the conventional cell
Cell: a = 7.768 Å, b = 7.920 Å, c = 13.503 Å, α = 90.24 °, β = 99.58 °, γ = 90.00 °
Li: neighbours 5 O at 1.90–2.43 Å
V: neighbours 6 O at 1.73–2.06 Å
P: neighbours 4 O at 1.49–1.62 Å
H: neighbours 1 O at 1.00–1.03 Å
O: neighbours 1 P at 1.49–1.62 Å, 0 to 2 Li at 1.90–2.43 Å, 0 to 1 V at 1.73–2.06 Å, 0 to 1 H at 1.00–1.03 Å
Volume 273.0 Å³ per formula unit, formation energy -2.426 eV/atom

---

LiV2H2P4O16
Space group P1 (No. 1), 50 atoms in the conventional cell
Cell: a = 7.611 Å, b = 9.139 Å, c = 9.189 Å, α = 116.75 °, β = 102.39 °, γ = 101.76 °
Li ×1 at 0.6409 0.0881 0.4640
Li ×1 at 0.3546 0.4180 0.0427
V ×1 at 0.4988 0.2514 0.2517
V ×1 at 0.0081 0.0057 0.4958
V ×1 at 0.9756 0.4858 0.9953
V ×1 at 0.5027 0.7562 0.7622
P ×1 at 0.7362 0.6086 0.2688
P ×1 at 0.7335 0.0943 0.7502
P ×1 at 0.7682 0.4938 0.6470
P ×1 at 0.7755 0.0115 0.1530
P ×1 at 0.2357 0.5028 0.3538
P ×1 at 0.2384 0.0156 0.8481
P ×1 at 0.2570 0.4031 0.7417
P ×1 at 0.2532 0.8884 0.2303
H ×1 at 0.4774 0.2718 0.7530
H ×1 at 0.4784 0.7650 0.2577
H ×1 at 0.0192 0.4940 0.4848
H ×1 at 0.0211 0.9893 0.9740
O ×1 at 0.9531 0.0595 0.1205
O ×1 at 0.6605 0.1371 0.1751
O ×1 at 0.3654 0.1927 0.0116
O ×1 at 0.3212 0.0346 0.2000
O ×1 at 0.8416 0.0641 0.6212
O ×1 at 0.8474 0.5520 0.1316
O ×1 at 0.6819 0.4595 0.2995
O ×1 at 0.6341 0.3116 0.4945
O ×1 at 0.5619 0.1297 0.6814
O ×1 at 0.5633 0.6315 0.1813
O ×1 at 0.3370 0.3643 0.3224
O ×1 at 0.1914 0.5108 0.1874
O ×1 at 0.1924 0.0431 0.6959
O ×1 at 0.9530 0.5629 0.6350
O ×1 at 0.8780 0.2541 0.9282
O ×1 at 0.8854 0.7675 0.4307
O ×1 at 0.1265 0.2494 0.5654
O ×1 at 0.1195 0.7217 0.0659
O ×1 at 0.0461 0.4374 0.3722
O ×1 at 0.8211 0.4645 0.8121
O ×1 at 0.7980 0.9867 0.3086
O ×1 at 0.6531 0.6161 0.6926
O ×1 at 0.4455 0.3804 0.8168
O ×1 at 0.4320 0.8654 0.3219
O ×1 at 0.3745 0.6737 0.5135
O ×1 at 0.3190 0.5688 0.7321
O ×1 at 0.1633 0.4316 0.8784
O ×1 at 0.1480 0.9411 0.3626
O ×1 at 0.6834 0.9365 0.7732
O ×1 at 0.6256 0.8318 0.9858
O ×1 at 0.3531 0.8885 0.8154
O ×1 at 0.0547 0.9335 0.8645
Volume 261.7 Å³ per formula unit, formation energy -2.245 eV/atom

---

LiVHP3O10
Space group Pca2_1 (No. 29), 64 atoms in the conventional cell
Cell: a = 11.658 Å, b = 4.948 Å, c = 14.272 Å
Li ×4 at 0.6538 0.5920 0.0452
V ×4 at 0.6141 0.4930 0.2548
P ×4 at 0.6358 0.7564 0.7675
P ×4 at 0.5370 0.9889 0.3824
P ×4 at 0.7891 0.0083 0.6353
H ×4 at 0.6130 0.9847 0.5172
O ×4 at 0.5888 0.8990 0.8588
O ×4 at 0.4590 0.3758 0.2141
O ×4 at 0.5356 0.0283 0.4902
O ×4 at 0.6841 0.9999 0.7091
O ×4 at 0.5407 0.6931 0.3584
O ×4 at 0.7312 0.5776 0.7993
O ×4 at 0.6179 0.8155 0.1679
O ×4 at 0.6242 0.1600 0.3342
O ×4 at 0.7438 0.9124 0.5426
O ×4 at 0.6751 0.3038 0.1376
Volume 205.8 Å³ per formula unit, formation energy -2.385 eV/atom